## Relaxed crystal structures (computed, ±0.03 eV per atom)

### NaSeO3
Space group C2/c (No. 15), 80 atoms in the conventional cell
Cell: a = 24.661 Å, b = 5.954 Å, c = 9.345 Å, β = 91.78 °
Na ×8 at 0.7811 0.8736 0.3260
Na ×8 at 0.8608 0.1625 0.1205
Se ×8 at 0.8225 0.3477 0.4572
Se ×8 at 0.9341 0.0869 0.4157
O ×8 at 0.8073 0.1574 0.5736
O ×8 at 0.8000 0.5950 0.4986
O ×8 at 0.8007 0.2746 0.2974
O ×8 at 0.9460 0.9954 0.5775
O ×8 at 0.8825 0.9415 0.3522
O ×8 at 0.8908 0.3743 0.4555
Volume 85.7 Å³ per formula unit, formation energy -6.48 eV per formula unit

### Na2SeO5
Space group Cmcm (No. 63), 32 atoms in the conventional cell
Cell: a = 6.345 Å, b = 13.422 Å, c = 6.710 Å
Na ×4 at 0.0000 0.0000 0.5000
Na ×4 at 0.5000 0.7668 0.7500
Se ×4 at 0.0000 0.7861 0.7500
O ×4 at 0.5000 0.5919 0.2500
O ×16 at 0.7796 0.8011 0.9662
Volume 142.8 Å³ per formula unit, formation energy -6.69 eV per formula unit

### NaSeO3
Space group C2/c (No. 15), 80 atoms in the conventional cell
Cell: a = 20.857 Å, b = 5.874 Å, c = 10.528 Å, β = 102.05 °
Na ×8 at 0.7759 0.0657 0.8719
Na ×8 at 0.6268 0.3689 0.8266
Se ×8 at 0.6621 0.1078 0.5477
Se ×8 at 0.9520 0.2364 0.9282
O ×8 at 0.6923 0.8788 0.4959
O ×8 at 0.6693 0.3213 0.4552
O ×8 at 0.6967 0.1731 0.6972
O ×8 at 0.9608 0.1507 0.0778
O ×8 at 0.8859 0.1197 0.8428
O ×8 at 0.9177 0.5573 0.9534
Volume 78.8 Å³ per formula unit, formation energy -6.58 eV per formula unit

* * *

Na4SeO5
Space group P-1 (No. 2), 40 atoms in the conventional cell
Cell: a = 5.549 Å, b = 9.799 Å, c = 9.809 Å, α = 113.35 °, β = 96.36 °, γ = 95.90 °
Na ×2 at 0.2499 0.9431 0.5440; neighbours 6 O at 2.30–2.72 Å
Na ×2 at 0.7618 0.4497 0.0643; neighbours 6 O at 2.36–2.67 Å
Na ×1 at 0.0000 0.0000 0.0000; neighbours 6 O at 2.27–2.85 Å
Na ×1 at 0.5000 0.5000 0.5000; neighbours 6 O at 2.35–2.72 Å
Na ×2 at 0.4946 0.9006 0.0952; neighbours 6 O at 2.29–2.39 Å
Na ×2 at 0.9985 0.6024 0.3996; neighbours 6 O at 2.27–2.49 Å
Na ×2 at 0.7206 0.8343 0.6373; neighbours 6 O at 2.24–2.86 Å
Na ×2 at 0.0069 0.8076 0.2010; neighbours 6 O at 2.25–2.78 Å
Na ×2 at 0.7320 0.6413 0.8448; neighbours 6 O at 2.28–2.56 Å
Se ×2 at 0.4839 0.2954 0.7338; neighbours 5 O at 1.70–1.78 Å
Se ×2 at 0.2139 0.7802 0.7552; neighbours 5 O at 1.71–1.79 Å
O ×2 at 0.2100 0.6090 0.1905; neighbours 1 Se at 1.78 Å, 5 Na at 2.32–2.67 Å
O ×2 at 0.0496 0.3511 0.3415; neighbours 1 Se at 1.74 Å, 5 Na at 2.32–2.72 Å
O ×2 at 0.8814 0.0544 0.2280; neighbours 1 Se at 1.71 Å, 5 Na at 2.27–2.51 Å
O ×2 at 0.8638 0.2259 0.0748; neighbours 1 Se at 1.79 Å, 5 Na at 2.28–2.78 Å
O ×2 at 0.5870 0.5472 0.2926; neighbours 1 Se at 1.74 Å, 4 Na at 2.28–2.42 Å
O ×2 at 0.7881 0.8088 0.3960; neighbours 1 Se at 1.78 Å, 5 Na at 2.30–2.72 Å
O ×2 at 0.6177 0.6823 0.1028; neighbours 1 Se at 1.70 Å, 5 Na at 2.27–2.56 Å
O ×2 at 0.3251 0.7295 0.5849; neighbours 1 Se at 1.75 Å, 4 Na at 2.24–2.42 Å
O ×2 at 0.3999 0.8757 0.3169; neighbours 1 Se at 1.76 Å, 5 Na at 2.25–2.86 Å
O ×2 at 0.4791 0.1580 0.1528; neighbours 1 Se at 1.76 Å, 5 Na at 2.29–2.85 Å
Volume 120.1 Å³ per formula unit, formation energy -15.81 eV per formula unit

Na2SeO9
Space group P1 (No. 1), 48 atoms in the conventional cell
Cell: a = 6.003 Å, b = 11.448 Å, c = 12.543 Å, α = 88.13 °, β = 88.10 °, γ = 89.25 °
Na ×1 at 0.4315 0.0186 0.4877; neighbours 6 O at 2.28–2.78 Å
Na ×1 at 0.5813 0.5166 0.5188; neighbours 6 O at 2.28–2.80 Å
Na ×1 at 0.2673 0.7329 0.5577; neighbours 4 O at 2.17–2.49 Å
Na ×1 at 0.7413 0.2386 0.4489; neighbours 5 O at 2.17–2.86 Å
Na ×1 at 0.0125 0.0299 0.3215; neighbours 5 O at 2.21–3.01 Å
Na ×1 at 0.0049 0.5109 0.6839; neighbours 5 O at 2.21–3.01 Å
Na ×1 at 0.5212 0.7766 0.2648; neighbours 7 O at 2.23–3.03 Å
Na ×1 at 0.5043 0.2559 0.7399; neighbours 7 O at 2.22–3.01 Å
Se ×1 at 0.5416 0.0337 0.2470; neighbours 3 O at 1.68–1.70 Å
Se ×1 at 0.4742 0.5116 0.7598; neighbours 3 O at 1.68–1.71 Å
Se ×1 at 0.7521 0.7755 0.4874; neighbours 3 O at 1.68–1.71 Å
Se ×1 at 0.2566 0.2771 0.5191; neighbours 3 O at 1.68–1.71 Å
O ×1 at 0.9471 0.7025 0.1479; neighbours 1 O at 1.20 Å, 1 Na at 3.03 Å
O ×1 at 0.9192 0.2169 0.8353; neighbours 1 O at 1.20 Å, 1 Na at 2.82 Å
O ×1 at 0.8686 0.4796 0.9740; neighbours 1 O at 1.21 Å
O ×1 at 0.8818 0.2382 0.1105; neighbours 1 O at 1.21 Å
O ×1 at 0.1594 0.9873 0.0420; neighbours 1 O at 1.21 Å
O ×1 at 0.0511 0.7884 0.7971; neighbours 1 O at 1.21 Å
O ×1 at 0.5287 0.5336 0.2108; neighbours 1 O at 1.21 Å, 1 Na at 2.88 Å
O ×1 at 0.4773 0.9973 0.7912; neighbours 1 O at 1.21 Å, 1 Na at 3.01 Å
O ×1 at 0.0664 0.9716 0.6234; neighbours 1 O at 1.20 Å, 1 Na at 2.78 Å
O ×1 at 0.9171 0.4567 0.3692; neighbours 1 O at 1.20 Å, 2 Na at 2.80–2.86 Å
O ×1 at 0.5296 0.7418 0.0309; neighbours 1 O at 1.21 Å, 1 Na at 2.97 Å
O ×1 at 0.9107 0.0340 0.6467; neighbours 1 O at 1.20 Å
O ×1 at 0.5026 0.2046 0.9606; neighbours 1 O at 1.20 Å, 1 Na at 2.81 Å
O ×1 at 0.0548 0.5173 0.3238; neighbours 1 O at 1.20 Å
O ×1 at 0.3745 0.2506 0.0226; neighbours 1 O at 1.20 Å
O ×1 at 0.3833 0.7024 0.9796; neighbours 1 O at 1.21 Å
O ×1 at 0.1035 0.7458 0.1885; neighbours 1 O at 1.20 Å, 1 Na at 2.74 Å
O ×1 at 0.0909 0.1616 0.8328; neighbours 1 O at 1.20 Å, 1 Na at 2.91 Å
O ×1 at 0.0412 0.4792 0.0206; neighbours 1 O at 1.21 Å
O ×1 at 0.9950 0.2520 0.1866; neighbours 1 O at 1.21 Å, 1 Na at 3.01 Å
O ×1 at 0.0176 0.9426 0.9916; neighbours 1 O at 1.21 Å
O ×1 at 0.9561 0.7058 0.8385; neighbours 1 O at 1.21 Å, 1 Na at 3.01 Å
O ×1 at 0.4694 0.4480 0.1666; neighbours 1 O at 1.21 Å
O ×1 at 0.5848 0.9220 0.8361; neighbours 1 O at 1.21 Å
O ×1 at 0.5711 0.6899 0.4239; neighbours 1 Se at 1.71 Å, 3 Na at 2.23–2.49 Å
O ×1 at 0.4421 0.1857 0.5809; neighbours 1 Se at 1.71 Å, 3 Na at 2.22–2.47 Å
O ×1 at 0.6713 0.4306 0.6936; neighbours 1 Se at 1.71 Å, 3 Na at 2.21–2.45 Å
O ×1 at 0.4292 0.3580 0.4398; neighbours 1 Se at 1.68 Å, 2 Na at 2.31 Å
O ×1 at 0.3472 0.9478 0.3116; neighbours 1 Se at 1.70 Å, 3 Na at 2.21–2.45 Å
O ×1 at 0.5752 0.8503 0.5670; neighbours 1 Se at 1.68 Å, 2 Na at 2.31 Å
O ×1 at 0.3481 0.5806 0.6572; neighbours 1 Se at 1.68 Å, 3 Na at 2.17–2.33 Å
O ×1 at 0.6645 0.0929 0.3509; neighbours 1 Se at 1.68 Å, 3 Na at 2.17–2.32 Å
O ×1 at 0.8901 0.6768 0.5644; neighbours 1 Se at 1.69 Å, 3 Na at 2.36–2.71 Å
O ×1 at 0.1216 0.1852 0.4415; neighbours 1 Se at 1.69 Å, 3 Na at 2.36–2.71 Å
O ×1 at 0.2847 0.4100 0.7958; neighbours 1 Se at 1.68 Å, 2 Na at 2.30–2.47 Å
O ×1 at 0.7353 0.9347 0.2100; neighbours 1 Se at 1.68 Å, 2 Na at 2.31–2.49 Å
Volume 215.3 Å³ per formula unit, formation energy -9.33 eV per formula unit

Na6Se2O9
Space group Pnma (No. 62), 136 atoms in the conventional cell
Cell: a = 15.757 Å, b = 7.742 Å, c = 14.603 Å
Na ×8 at 0.2315 0.4704 0.8410; neighbours 6 O at 2.32–2.42 Å
Na ×4 at 0.3796 0.2500 0.7340; neighbours 7 O at 2.15–2.96 Å
Na ×4 at 0.1408 0.2500 0.0086; neighbours 6 O at 2.26–2.73 Å
Na ×8 at 0.2359 0.4669 0.6186; neighbours 6 O at 2.32–2.46 Å
Na ×4 at 0.3899 0.2500 0.2360; neighbours 5 O at 2.10–3.01 Å
Na ×8 at 0.9818 0.5301 0.3764; neighbours 6 O at 2.31–2.60 Å
Na ×8 at 0.5223 0.0413 0.6537; neighbours 6 O at 2.35–2.52 Å
Na ×4 at 0.3697 0.7500 0.9524; neighbours 6 O at 2.21–2.71 Å
Se ×4 at 0.3742 0.7500 0.7364; neighbours 4 O at 1.64 Å
Se ×4 at 0.6301 0.7500 0.0214; neighbours 4 O at 1.64 Å
Se ×4 at 0.3792 0.2500 0.4847; neighbours 4 O at 1.63 Å
Se ×4 at 0.6285 0.2500 0.7712; neighbours 6 O at 1.79–1.83 Å
O ×4 at 0.0416 0.7500 0.5374; neighbours 1 Se at 1.64 Å, 3 Na at 2.53–2.71 Å
O ×4 at 0.1274 0.2500 0.6034; neighbours 1 Se at 1.83 Å, 5 Na at 2.21–2.44 Å
O ×4 at 0.5136 0.2500 0.7701; neighbours 1 Se at 1.81 Å, 5 Na at 2.18–2.35 Å
O ×4 at 0.3699 0.7500 0.3540; neighbours 1 Se at 1.83 Å, 5 Na at 2.26–2.35 Å
O ×8 at 0.8193 0.0771 0.0163; neighbours 1 Se at 1.64 Å, 3 Na at 2.38–2.63 Å
O ×8 at 0.6258 0.0782 0.3292; neighbours 1 Se at 1.64 Å, 4 Na at 2.46–2.73 Å
O ×4 at 0.2113 0.7500 0.5488; neighbours 1 Se at 1.64 Å, 3 Na at 2.40–2.45 Å
O ×4 at 0.4581 0.7500 0.8028; neighbours 1 Se at 1.64 Å, 4 Na at 2.46–2.60 Å
O ×4 at 0.0595 0.7500 0.8937; neighbours 1 Se at 1.64 Å, 3 Na at 2.43 Å
O ×8 at 0.3676 0.0760 0.9143; neighbours 1 Se at 1.64 Å, 4 Na at 2.42–2.96 Å
O ×4 at 0.7568 0.7500 0.2718; neighbours 1 Se at 1.81 Å, 5 Na at 2.15–2.38 Å
O ×8 at 0.8719 0.9817 0.2716; neighbours 1 Se at 1.79 Å, 5 Na at 2.10–2.40 Å
O ×4 at 0.9394 0.2500 0.9244; neighbours 1 Se at 1.63 Å, 3 Na at 2.37–2.50 Å
O ×4 at 0.2904 0.7500 0.8034; neighbours 1 Se at 1.64 Å, 4 Na at 2.42–3.01 Å
Volume 222.7 Å³ per formula unit, formation energy -27.05 eV per formula unit

NaSrSmSeO6
Space group F-43m (No. 216), 40 atoms in the conventional cell
Cell: a = 8.018 Å
Na ×4 at 0.7500 0.2500 0.2500; neighbours 12 O at 2.84 Å
Sr ×4 at 0.2500 0.7500 0.7500; neighbours 12 O at 2.84 Å
Sm ×4 at 0.5000 0.5000 0.5000; neighbours 6 O at 2.23 Å
Se ×4 at 0.0000 0.5000 0.5000; neighbours 6 O at 1.78 Å
O ×24 at 0.5000 0.7778 0.5000; neighbours 1 Se at 1.78 Å, 1 Sm at 2.23 Å, 2 Na at 2.84 Å, 2 Sr at 2.84 Å
Volume 128.9 Å³ per formula unit, formation energy -22.68 eV per formula unit
Same arrangement of atoms: KSmEuSbO6, SrEuDySbO6, NaSrPrWO6, NaPrFeZrO6

Na2V3Se6O6
Space group P-1 (No. 2), 17 atoms in the conventional cell
Cell: a = 5.716 Å, b = 5.768 Å, c = 10.561 Å, α = 77.96 °, β = 87.80 °, γ = 60.84 °
Na ×2 at 0.7407 0.7852 0.4238; neighbours 8 O at 2.30–2.99 Å, 2 Se at 3.22–3.28 Å
V ×1 at 0.5000 0.5000 0.0000; neighbours 6 Se at 2.47 Å
V ×2 at 0.1639 0.1709 0.0002; neighbours 6 Se at 2.47–2.50 Å
Se ×2 at 0.1901 0.4305 0.1534; neighbours 3 V at 2.47 Å
Se ×2 at 0.8555 0.0980 0.1521; neighbours 3 V at 2.47–2.50 Å, 1 Na at 3.28 Å
Se ×2 at 0.5199 0.7656 0.1520; neighbours 3 V at 2.48–2.49 Å, 1 Na at 3.22 Å
O ×2 at 0.5703 0.2349 0.4298; neighbours 1 O at 1.34 Å, 2 Na at 2.30–2.34 Å
O ×2 at 0.2485 0.7491 0.5005; neighbours 2 O at 1.34 Å, 4 Na at 2.94–2.99 Å
O ×2 at 0.9061 0.3323 0.4257; neighbours 1 O at 1.34 Å, 2 Na at 2.30–2.35 Å
Volume 296.6 Å³ per formula unit, formation energy -10.69 eV per formula unit

Na6W6Se2O25
Space group C2 (No. 5), 156 atoms in the conventional cell
Cell: a = 42.046 Å, b = 7.244 Å, c = 6.712 Å, β = 98.65 °
Na ×4 at 0.1161 0.8784 0.0047; neighbours 7 O at 2.34–2.56 Å
Na ×4 at 0.4622 0.3759 0.7311; neighbours 6 O at 2.32–2.70 Å
Na ×4 at 0.0366 0.3809 0.3229; neighbours 8 O at 2.35–2.79 Å
Na ×4 at 0.1776 0.8823 0.7589; neighbours 8 O at 2.21–2.90 Å
Na ×4 at 0.2520 0.4416 0.4467; neighbours 7 O at 2.27–2.69 Å
Na ×4 at 0.1824 0.1634 0.2511; neighbours 7 O at 2.33–3.05 Å
W ×4 at 0.1083 0.6453 0.5319; neighbours 6 O at 1.72–2.28 Å
W ×4 at 0.0453 0.6272 0.8034; neighbours 6 O at 1.73–2.36 Å
W ×4 at 0.1067 0.1288 0.5236; neighbours 6 O at 1.73–2.27 Å
W ×4 at 0.0452 0.1277 0.8049; neighbours 6 O at 1.73–2.34 Å
W ×4 at 0.1811 0.3756 0.7253; neighbours 6 O at 1.73–2.30 Å
W ×4 at 0.2526 0.1524 0.0334; neighbours 6 O at 1.74–2.11 Å
Se ×4 at 0.1138 0.3777 0.0007; neighbours 3 O at 1.68–1.73 Å
Se ×4 at 0.1893 0.7403 0.2695; neighbours 3 O at 1.67–1.77 Å
O ×4 at 0.1121 0.6946 0.2859; neighbours 1 W at 1.72 Å, 1 Na at 2.34 Å
O ×4 at 0.0648 0.6728 0.5311; neighbours 2 W at 1.84–2.14 Å, 2 Na at 2.44–2.71 Å
O ×4 at 0.1013 0.3800 0.4827; neighbours 2 W at 1.85–1.96 Å, 1 Na at 2.77 Å
O ×4 at 0.1192 0.8832 0.6446; neighbours 2 W at 1.91–1.99 Å, 2 Na at 2.44–2.46 Å
O ×4 at 0.1512 0.5663 0.6398; neighbours 2 W at 1.90–1.93 Å, 1 Na at 2.62 Å
O ×4 at 0.1009 0.5645 0.8505; neighbours 1 Se at 1.73 Å, 2 W at 2.28–2.36 Å, 1 Na at 2.54 Å
O ×4 at 0.0606 0.8781 0.8533; neighbours 2 W at 1.93 Å, 1 Na at 2.40 Å
O ×4 at 0.2399 0.1357 0.2685; neighbours 1 W at 1.74 Å, 3 Na at 2.36–2.53 Å
O ×4 at 0.0437 0.3774 0.7018; neighbours 2 W at 1.93 Å, 1 Na at 2.52 Å
O ×4 at 0.0051 0.6763 0.7244; neighbours 1 W at 1.73 Å, 2 Na at 2.32–2.76 Å
O ×4 at 0.1004 0.1926 0.8467; neighbours 1 Se at 1.73 Å, 2 W at 2.27–2.34 Å, 1 Na at 2.56 Å
O ×4 at 0.2014 0.3797 0.5194; neighbours 1 W at 1.73 Å, 2 Na at 2.30–2.43 Å
O ×4 at 0.0051 0.0784 0.7256; neighbours 1 W at 1.73 Å, 2 Na at 2.33–2.79 Å
O ×4 at 0.1536 0.3703 0.9966; neighbours 1 Se at 1.68 Å, 1 W at 2.30 Å, 1 Na at 2.45 Å
O ×4 at 0.0641 0.0812 0.5256; neighbours 2 W at 1.82–2.17 Å, 2 Na at 2.42–2.73 Å
O ×4 at 0.1127 0.0695 0.2831; neighbours 1 W at 1.73 Å, 2 Na at 2.35–3.05 Å
O ×4 at 0.0472 0.1839 0.0586; neighbours 1 W at 1.74 Å, 2 Na at 2.37–2.70 Å
O ×4 at 0.1730 0.8814 0.0843; neighbours 1 Se at 1.67 Å, 3 Na at 2.22–2.37 Å
O ×4 at 0.0474 0.5726 0.0579; neighbours 1 W at 1.74 Å, 2 Na at 2.35–2.68 Å
O ×4 at 0.2945 0.0821 0.1219; neighbours 2 W at 1.84–2.01 Å, 1 Na at 2.54 Å
O ×4 at 0.2593 0.4197 0.0762; neighbours 2 W at 1.88–1.97 Å, 2 Na at 2.56–2.73 Å
O ×4 at 0.1521 0.1911 0.6360; neighbours 2 W at 1.85–2.00 Å, 1 Na at 2.56 Å
O ×4 at 0.1946 0.8869 0.4637; neighbours 1 Se at 1.67 Å, 3 Na at 2.21–2.47 Å
O ×4 at 0.2091 0.2255 0.8945; neighbours 2 W at 1.86–2.00 Å, 2 Na at 2.83–2.90 Å
O ×4 at 0.2301 0.7146 0.2390; neighbours 1 Se at 1.77 Å, 1 W at 2.11 Å, 2 Na at 2.51–2.69 Å
Volume 505.3 Å³ per formula unit, formation energy -81.53 eV per formula unit